# Crystal structures (calculated, ±0.05 eV per atom)

### Li2V3O8
Space group P4bm (No. 100), 26 atoms in the conventional cell
Cell: a = 8.245 Å, c = 4.355 Å
Li ×4 at 0.3607 0.1393 0.9327
V ×2 at 0.0000 0.0000 0.5879
V ×4 at 0.6355 0.1355 0.4512
O ×2 at 0.0000 0.0000 0.2212
O ×2 at 0.5000 0.0000 0.2286
O ×8 at 0.7613 0.0187 0.6779
O ×4 at 0.7422 0.2422 0.2172
Volume 148.0 Å³ per formula unit, formation energy -31.52 eV per formula unit

---

### NdAu3Al7
Space group R-3c (No. 167), 66 atoms in the conventional cell
Cell: a = 8.042 Å, c = 21.010 Å
Nd ×6 at 0.3333 0.6667 0.1667
Al ×36 at 0.3440 0.8729 0.3036
Al ×6 at 0.0000 0.0000 0.2500
Au ×18 at 0.9889 0.3333 0.0833
Volume 196.1 Å³ per formula unit, formation energy -6.04 eV per formula unit

---

### Hg3ZrSe2Cl6
Space group P2_1/c (No. 14), 24 atoms in the conventional cell
Cell: a = 6.536 Å, b = 7.476 Å, c = 13.013 Å, β = 91.96 °
Zr ×2 at 0.0000 0.5000 0.5000
Hg ×4 at 0.4946 0.2986 0.7371
Hg ×2 at 0.5000 0.5000 0.0000
Se ×4 at 0.6875 0.4614 0.1696
Cl ×4 at 0.6785 0.3544 0.4419
Cl ×4 at 0.1357 0.2147 0.5673
Cl ×4 at 0.1481 0.0545 0.8316
Volume 317.7 Å³ per formula unit, formation energy -14.63 eV per formula unit

---

### Ti3Ga
Space group P6_3/mmc (No. 194), 8 atoms in the conventional cell
Cell: a = 5.718 Å, c = 4.628 Å
Ti ×6 at 0.1701 0.3402 0.7500
Ga ×2 at 0.6667 0.3333 0.7500
Volume 65.5 Å³ per formula unit, formation energy -1.35 eV per formula unit

---

### KMg14HfO15
Space group Pmm2 (No. 25), 31 atoms in the conventional cell
Cell: a = 4.362 Å, b = 8.648 Å, c = 8.466 Å
K ×1 at 0.0000 0.0000 0.9834
Hf ×1 at 0.0000 0.5000 0.4963
Mg ×1 at 0.0000 0.5000 0.0026
Mg ×1 at 0.0000 0.0000 0.5070
Mg ×2 at 0.5000 0.2502 0.0008
Mg ×2 at 0.5000 0.2402 0.4992
Mg ×1 at 0.5000 0.0000 0.7483
Mg ×1 at 0.5000 0.5000 0.7592
Mg ×1 at 0.5000 0.0000 0.2480
Mg ×1 at 0.5000 0.5000 0.2404
Mg ×2 at 0.0000 0.2550 0.7557
Mg ×2 at 0.0000 0.2394 0.2426
O ×1 at 0.0000 0.5000 0.7496
O ×1 at 0.0000 0.0000 0.2728
O ×1 at 0.0000 0.5000 0.2480
O ×2 at 0.5000 0.2562 0.7486
O ×2 at 0.5000 0.2516 0.2513
O ×1 at 0.5000 0.0000 0.0031
O ×1 at 0.5000 0.5000 0.0002
O ×1 at 0.5000 0.0000 0.4995
O ×1 at 0.5000 0.5000 0.4982
O ×2 at 0.0000 0.2746 0.9998
O ×2 at 0.0000 0.2519 0.4988
Volume 319.4 Å³ per formula unit, formation energy -84.96 eV per formula unit

---

### GdCdHg2
Space group Fm-3m (No. 225), 16 atoms in the conventional cell
Cell: a = 7.091 Å
Gd ×4 at 0.0000 0.5000 0.0000
Cd ×4 at 0.0000 0.0000 0.0000
Hg ×8 at 0.7500 0.2500 0.2500
Volume 89.1 Å³ per formula unit, formation energy -2.05 eV per formula unit

---

### La2PtH28N4Cl6O26
Space group P2_1/c (No. 14), 134 atoms in the conventional cell
Cell: a = 6.890 Å, b = 16.293 Å, c = 13.018 Å, β = 93.73 °
La ×4 at 0.5057 0.1902 0.6489
H ×4 at 0.2779 0.3397 0.9336
H ×4 at 0.1888 0.2571 0.9716
H ×4 at 0.9072 0.0988 0.7016
H ×4 at 0.7647 0.0643 0.7798
H ×4 at 0.1235 0.2861 0.6779
H ×4 at 0.2791 0.3400 0.7372
H ×4 at 0.4817 0.1590 0.8941
H ×4 at 0.3244 0.1025 0.8407
H ×4 at 0.7675 0.1005 0.4818
H ×4 at 0.6745 0.1779 0.4329
H ×4 at 0.6927 0.3488 0.5464
H ×4 at 0.4784 0.3702 0.5622
H ×4 at 0.4115 0.4508 0.8591
H ×4 at 0.1896 0.4504 0.8390
Pt ×2 at 0.0000 0.5000 0.5000
N ×4 at 0.2162 0.4564 0.1220
N ×4 at 0.8292 0.2856 0.7735
Cl ×4 at 0.9895 0.3619 0.4553
Cl ×4 at 0.3051 0.4862 0.5838
Cl ×4 at 0.1449 0.5293 0.3482
O ×4 at 0.2832 0.2992 0.9895
O ×4 at 0.7702 0.0895 0.7125
O ×4 at 0.2624 0.2970 0.6853
O ×4 at 0.4217 0.1433 0.8275
O ×4 at 0.6897 0.1478 0.4975
O ×4 at 0.5626 0.3258 0.5424
O ×4 at 0.1567 0.3914 0.1619
O ×4 at 0.3965 0.4601 0.1074
O ×4 at 0.1066 0.5133 0.0979
O ×4 at 0.8611 0.2585 0.6853
O ×4 at 0.6548 0.2796 0.8005
O ×4 at 0.9564 0.3156 0.8305
O ×4 at 0.3016 0.4146 0.8446
Volume 729.1 Å³ per formula unit, formation energy -76.62 eV per formula unit

---

### MgLa2Fe2Te2O12
Space group P3 (No. 143), 19 atoms in the conventional cell
Cell: a = 5.372 Å, c = 9.966 Å
La ×1 at 0.6667 0.3333 0.5004
La ×1 at 0.6667 0.3333 0.9976
Mg ×1 at 0.3333 0.6667 0.0185
Fe ×1 at 0.0000 0.0000 0.7590
Fe ×1 at 0.3333 0.6667 0.2828
Te ×1 at 0.3333 0.6667 0.7395
Te ×1 at 0.0000 0.0000 0.2400
O ×3 at 0.6469 0.6927 0.6441
O ×3 at 0.2742 0.9526 0.1300
O ×3 at 0.7083 0.0029 0.3475
O ×3 at 0.0628 0.6823 0.8679
Volume 249.1 Å³ per formula unit, formation energy -41.13 eV per formula unit